Bond lengths by coordination number (computed, machine-learned potential)

bond     neighbours  average length, median (Å)  average length, middle 80% (Å)  crystals  example
Cs(I)–F  6           2.77                        2.71–2.98                       15        CsRb2YF6
Cs(I)–F  12          3.19                        3.04–3.35                       42        Cs4KLiGa2F12


- Ga(III)–I: neighbours 6, average length, median 2.75 Å, average length, middle 80% 2.75–2.77 Å, crystals 12, example Cs2AgGaI6


| bond | neighbours | average length, median (Å) | average length, middle 80% (Å) | crystals | example |
| --- | --- | --- | --- | --- | --- |
| Ga–I | 4 | 2.56 | 2.55–2.57 | 10 | GaI3 |
| Ga–I | 6 | 2.76 | 2.75–2.83 | 20 | Cs2HgGaI6 |


bond: In(III)–Br
neighbours: 6
average length, median (Å): 2.64
average length, middle 80% (Å): 2.63–2.65
crystals: 20
example: Cs2KInBr6


- Ir(III)–F: neighbours 6, average length, median 2.00 Å, average length, middle 80% 1.99–2.01 Å, crystals 24, example Rb2LiIrF6


{"bond": "Lu–Cl", "neighbours": "6", "average length, median (Å)": "2.56", "average length, middle 80% (Å)": "2.55–2.59", "crystals": "29", "example": "Cs2LiLuCl6"}